# Mg6QMn in Amm2 (No. 38): Q = V, Cr, Fe, Ni and Cu (calculated, from a machine-learned potential, ±5 kJ/mol per atom)

| compound | a (Å) | b (Å) | c (Å) | volume per formula unit (Å³) | shortest distance from Q (Å) | formation energy from the elements (kJ/mol) |
| --- | --- | --- | --- | --- | --- | --- |
| Mg6VMn | 4.875 | 6.095 | 10.867 | 161.4 | 2.83 | 138 |
| Mg6CrMn | 4.932 | 6.160 | 10.797 | 164.0 | 2.92 | 135 |
| Mg6FeMn | 4.850 | 6.096 | 10.634 | 157.2 | 2.88 | 137 |
| Mg6NiMn | 4.808 | 6.068 | 10.526 | 153.6 | 2.84 | 65 |
| Mg6CuMn | 4.863 | 6.135 | 10.585 | 157.9 | 2.89 | 67 |